Crystal structures (computed, ±5 kJ/mol per atom)

AlNb3Si3S3O24
Space group P1 (No. 1), 102 atoms in the conventional cell
Cell: a = 8.569 Å, b = 8.589 Å, c = 22.101 Å, α = 90.72 °, β = 90.50 °, γ = 119.80 °
Nb: neighbours 6 O at 1.80–2.25 Å
Al: neighbours 5 to 6 O at 1.72–2.09 Å
Si: neighbours 4 O at 1.55–1.69 Å
S: neighbours 4 O at 1.42–1.52 Å
O: neighbours 0 to 1 S at 1.42–1.52 Å, 0 to 1 Al at 1.72–2.09 Å, 0 to 1 Si at 1.55–1.69 Å, 0 to 1 Nb at 1.80–2.25 Å
Volume 470.4 Å³ per formula unit, formation energy -8012 kJ/mol

Al3NbSiS5O24
Space group P1 (No. 1), 102 atoms in the conventional cell
Cell: a = 8.154 Å, b = 8.189 Å, c = 21.640 Å, α = 89.94 °, β = 89.87 °, γ = 60.20 °
Nb: neighbours 6 O at 1.75–2.14 Å
Al: neighbours 6 O at 1.72–2.05 Å
Si: neighbours 4 O at 1.55–1.75 Å
S: neighbours 4 O at 1.44–1.51 Å
O: neighbours 0 to 1 Si at 1.55–1.75 Å, 0 to 1 Al at 1.72–2.05 Å, 0 to 1 S at 1.44–1.51 Å, 0 to 1 Nb at 1.75–2.14 Å
Volume 418.0 Å³ per formula unit, formation energy -7277 kJ/mol

NbPtAl
Space group F-43m (No. 216), 12 atoms in the conventional cell
Cell: a = 6.084 Å
Nb ×4 at 0.2500 0.7500 0.2500; neighbours 4 Pt at 2.63 Å, 4 Al at 2.63 Å
Al ×4 at 0.5000 0.5000 0.5000; neighbours 4 Nb at 2.63 Å, 6 Pt at 3.04 Å
Pt ×4 at 0.5000 0.5000 0.0000; neighbours 4 Nb at 2.63 Å, 6 Al at 3.04 Å
Volume 56.3 Å³ per formula unit, formation energy 18 kJ/mol

Nb6AlSb
Space group Pm-3 (No. 200), 8 atoms in the conventional cell
Cell: a = 5.212 Å
Nb ×6 at 0.0000 0.5000 0.7459; neighbours 10 Nb at 2.56–3.19 Å, 2 Al at 2.90 Å, 2 Sb at 2.92 Å
Al ×1 at 0.5000 0.5000 0.5000; neighbours 12 Nb at 2.90 Å
Sb ×1 at 0.0000 0.0000 0.0000; neighbours 12 Nb at 2.92 Å
Volume 141.6 Å³ per formula unit, formation energy -217 kJ/mol

Nb6AlSi
Space group Pm-3 (No. 200), 8 atoms in the conventional cell
Cell: a = 5.120 Å
Nb ×6 at 0.5000 0.0000 0.2541; neighbours 10 Nb at 2.52–3.14 Å, 2 Si at 2.85 Å, 2 Al at 2.87 Å
Al ×1 at 0.0000 0.0000 0.0000; neighbours 12 Nb at 2.87 Å
Si ×1 at 0.5000 0.5000 0.5000; neighbours 12 Nb at 2.85 Å
Volume 134.2 Å³ per formula unit, formation energy -216 kJ/mol

Nb6AlSn
Space group Pm-3 (No. 200), 8 atoms in the conventional cell
Cell: a = 5.219 Å
Nb ×6 at 0.0000 0.5000 0.7423; neighbours 10 Nb at 2.53–3.20 Å, 2 Al at 2.90 Å, 2 Sn at 2.94 Å
Al ×1 at 0.5000 0.5000 0.5000; neighbours 12 Nb at 2.90 Å
Sn ×1 at 0.0000 0.0000 0.0000; neighbours 12 Nb at 2.94 Å
Volume 142.2 Å³ per formula unit, formation energy -172 kJ/mol